## Crystal structures (calculated, machine-learned potential, ±0.05 eV/atom)

### FeIr2Al
Space group Fm-3m (No. 225), 16 atoms in the conventional cell
Cell: a = 5.987 Å
Al ×4; neighbours 8 Ir at 2.59 Å, 6 Fe at 2.99 Å
Fe ×4; neighbours 8 Ir at 2.59 Å, 6 Al at 2.99 Å
Ir ×8; neighbours 4 Fe at 2.59 Å, 4 Al at 2.59 Å, 6 Ir at 2.99 Å
Volume 53.6 Å³ per formula unit, formation energy -0.493 eV/atom
Same arrangement of atoms: NbVMo2, Ta2MoOs, TiCo2Ga, HfZrOs2

### La6Fe13Al
Space group I4/mcm (No. 140), 80 atoms in the conventional cell
Cell: a = 8.109 Å, c = 23.760 Å
La ×16; neighbours 4 Fe at 3.08–3.41 Å, 2 Al at 3.38 Å, 10 La at 3.56–4.28 Å
La ×8; neighbours 12 Fe at 3.12–3.29 Å, 1 Al at 3.38 Å, 5 La at 3.56–5.12 Å
Al ×4; neighbours 10 La at 3.38 Å
Fe ×16; neighbours 9 Fe at 2.46–2.73 Å, 3 La at 3.08–3.21 Å
Fe ×16; neighbours 7 Fe at 2.53–2.64 Å, 5 La at 3.22–3.41 Å
Fe ×4; neighbours 12 Fe at 2.42–2.53 Å
Fe ×16; neighbours 10 Fe at 2.42–2.64 Å, 2 La at 3.12 Å
Volume 390.6 Å³ per formula unit, formation energy 0.001 eV/atom
Same arrangement of atoms: La6Fe13Pb, La6Co13Sb, La6Co13In, La6Co13Bi

### LaFe2Al10
Space group Cmcm (No. 63), 52 atoms in the conventional cell
Cell: a = 8.976 Å, b = 10.210 Å, c = 9.067 Å
La ×4; neighbours 16 Al at 3.15–3.61 Å, 4 Fe at 3.45 Å, 2 La at 5.17 Å
Al ×8; neighbours 6 Al at 2.56–2.78 Å, 2 Fe at 2.63 Å, 1 La at 3.17 Å
Al ×8; neighbours 2 Fe at 2.56 Å, 8 Al at 2.70–2.84 Å, 2 La at 3.30 Å
Al ×8; neighbours 8 Al at 2.56–2.86 Å, 2 Fe at 2.57 Å, 2 La at 3.19–3.22 Å
Al ×8; neighbours 2 Fe at 2.54 Å, 8 Al at 2.62–2.82 Å, 2 La at 3.19–3.61 Å
Al ×8; neighbours 7 Al at 2.62–2.86 Å, 2 Fe at 2.74 Å, 1 La at 3.15 Å
Fe ×8; neighbours 10 Al at 2.54–2.74 Å, 2 La at 3.45 Å
Volume 207.7 Å³ per formula unit, formation energy -0.338 eV/atom

### La6Fe11Al3
Space group I4cm (No. 108), 80 atoms in the conventional cell
Cell: a = 8.172 Å, c = 23.892 Å
La ×8; neighbours 1 Fe at 3.29 Å, 5 Al at 3.35–3.41 Å, 10 La at 3.52–4.29 Å
La ×8; neighbours 4 Fe at 3.04–3.41 Å, 2 Al at 3.42 Å, 10 La at 3.52–4.32 Å
La ×4; neighbours 12 Fe at 3.12–3.31 Å, 1 Al at 3.39 Å, 5 La at 3.57–5.12 Å
La ×4; neighbours 8 Fe at 3.14–3.26 Å, 5 Al at 3.28–3.44 Å, 5 La at 3.65–5.12 Å
Al ×4; neighbours 10 La at 3.35–3.44 Å
Al ×8; neighbours 6 Fe at 2.55–2.67 Å, 1 Al at 2.73 Å, 5 La at 3.28–3.41 Å
Fe ×8; neighbours 6 Fe at 2.42–2.68 Å, 3 Al at 2.55–2.62 Å, 3 La at 3.26–3.29 Å
Fe ×8; neighbours 9 Fe at 2.47–2.68 Å, 3 La at 3.04–3.23 Å
Fe ×16; neighbours 9 Fe at 2.44–2.62 Å, 1 Al at 2.67 Å, 2 La at 3.12–3.14 Å
Fe ×4; neighbours 10 Fe at 2.42–2.54 Å, 2 Al at 2.61 Å
Fe ×8; neighbours 7 Fe at 2.54–2.63 Å, 5 La at 3.22–3.41 Å
Volume 398.9 Å³ per formula unit, formation energy -0.097 eV/atom
Same arrangement of atoms: Ce6Fe11Al3, La6Co11Ga3, Pr6Fe11Al3, Nd6Fe11Al3

## Crystal structure (±0.03 eV per atom)

La3AlFe4O12
Space group Pm (No. 6), 20 atoms in the conventional cell
Cell: a = 5.371 Å, b = 7.902 Å, c = 5.492 Å, β = 93.85 °
La ×1; neighbours 10 O at 2.39–3.16 Å
La ×1; neighbours 10 O at 2.32–3.17 Å
La ×1; neighbours 10 O at 2.44–2.95 Å
Al ×1; neighbours 4 O at 1.84–1.89 Å
Fe ×2; neighbours 6 O at 1.90–2.50 Å
Fe ×2; neighbours 6 O at 1.95–2.09 Å
O ×2; neighbours 2 Fe at 1.90–1.95 Å, 2 La at 2.39–2.49 Å
O ×2; neighbours 1 Al at 1.85 Å, 2 Fe at 2.08–2.50 Å, 2 La at 2.62–2.84 Å
O ×2; neighbours 2 Fe at 1.93–1.98 Å, 3 La at 2.48–2.82 Å
O ×2; neighbours 2 Fe at 1.91–1.99 Å, 2 La at 2.32–2.51 Å
O ×1; neighbours 1 Al at 1.89 Å, 2 Fe at 2.04 Å, 2 La at 2.69–3.07 Å
O ×1; neighbours 1 Al at 1.84 Å, 2 Fe at 2.07 Å, 2 La at 2.62–3.16 Å
O ×1; neighbours 2 Fe at 2.07 Å, 4 La at 2.37–3.17 Å
O ×1; neighbours 2 Fe at 2.09 Å, 4 La at 2.37–3.01 Å
Volume 232.6 Å³ per formula unit, formation energy -53.55 eV per formula unit